# Crystal structure (calculated, ±3 kJ/mol per atom)

### Dy3Te3N
Space group P2_1/c (No. 14), 28 atoms in the conventional cell
Cell: a = 8.051 Å, b = 11.786 Å, c = 8.583 Å, β = 108.85 °
Dy ×4 at 0.1053 0.0232 0.3613
Dy ×4 at 0.3383 0.4101 0.2956
Dy ×4 at 0.2661 0.7109 0.1588
Te ×4 at 0.2755 0.9786 0.0850
Te ×4 at 0.0095 0.2649 0.1834
Te ×4 at 0.4561 0.3109 0.0154
N ×4 at 0.1727 0.5346 0.1244
Volume 192.7 Å³ per formula unit, formation energy -1162 kJ/mol